# Relaxed crystal structures (calculated, from a machine-learned potential, ±0.03 eV per atom)

KCl3
Space group C2/m (No. 12), 8 atoms in the conventional cell
Cell: a = 6.337 Å, b = 6.138 Å, c = 6.518 Å, β = 105.08 °
K ×2 at 0.0000 0.0000 0.0000; neighbours 8 Cl at 3.07–3.41 Å
Cl ×4 at 0.0000 0.1617 0.5000; neighbours 1 Cl at 1.99 Å, 2 K at 3.41 Å
Cl ×2 at 0.0000 0.5000 0.0000; neighbours 4 K at 3.07–3.17 Å
Volume 122.4 Å³ per formula unit, formation energy −4.34 eV per formula unit

KCl
Space group Fm-3m (No. 225), 8 atoms in the conventional cell
Cell: a = 6.225 Å
K ×4 at 0.5000 0.5000 0.0000; neighbours 6 Cl at 3.11 Å
Cl ×4 at 0.0000 0.5000 0.0000; neighbours 6 K at 3.11 Å
Volume 60.3 Å³ per formula unit, formation energy −4.53 eV per formula unit
Same arrangement of atoms: PaO, LaO, MgAl, TlN

K3LaCl6
Space group Fm-3m (No. 225), 40 atoms in the conventional cell
Cell: a = 11.302 Å
K ×8 at 0.2500 0.2500 0.2500; neighbours 12 Cl at 4.00 Å
K ×4 at 0.5000 0.0000 0.5000; neighbours 6 Cl at 2.91 Å
La ×4 at 0.5000 0.0000 0.0000; neighbours 6 Cl at 2.74 Å
Cl ×24 at 0.2428 0.0000 0.5000; neighbours 1 La at 2.74 Å, 5 K at 2.91–4.00 Å
Volume 360.9 Å³ per formula unit, formation energy −23.28 eV per formula unit
Same arrangement of atoms: Rb3NdF6, Cs3LaCl6, Rb3ErCl6, K3HoF6